## Relaxed crystal structure (computed, machine-learned potential, ±0.03 eV/atom)

LiAu4Se4Cl4O12
Space group P1 (No. 1), 25 atoms in the conventional cell
Cell: a = 4.105 Å, b = 9.794 Å, c = 10.739 Å, α = 79.61 °, β = 89.68 °, γ = 85.23 °
Li ×1 at 0.9021 0.3738 0.5549; neighbours 1 O at 2.04 Å, 4 Cl at 2.47–2.64 Å
Au ×1 at 0.0054 0.5786 0.1838; neighbours 3 O at 1.97–1.99 Å, 1 Cl at 2.28 Å
Au ×1 at 0.9756 0.0047 0.0067; neighbours 4 O at 1.97–1.99 Å
Au ×1 at 0.0240 0.4215 0.8091; neighbours 3 O at 2.10–2.18 Å, 1 Cl at 2.41 Å
Au ×1 at 0.9947 0.9857 0.5062; neighbours 2 O at 1.98 Å, 2 Cl at 2.26–2.31 Å
Se ×1 at 0.6992 0.8628 0.2741; neighbours 3 O at 1.70–1.72 Å
Se ×1 at 0.2061 0.7211 0.9061; neighbours 3 O at 1.67–1.73 Å
Se ×1 at 0.7642 0.2969 0.0935; neighbours 3 O at 1.68–1.74 Å
Se ×1 at 0.2847 0.1165 0.7293; neighbours 3 O at 1.70–1.73 Å
Cl ×1 at 0.3610 0.4889 0.6273; neighbours 1 Au at 2.41 Å, 2 Li at 2.47–2.59 Å
Cl ×1 at 0.6641 0.4966 0.3427; neighbours 1 Au at 2.28 Å, 1 Li at 2.54 Å
Cl ×1 at 0.2347 0.1908 0.4403; neighbours 1 Au at 2.31 Å, 1 Li at 2.64 Å
Cl ×1 at 0.7404 0.7888 0.5668; neighbours 1 Au at 2.26 Å
O ×1 at 0.6152 0.9569 0.1272; neighbours 1 Se at 1.70 Å, 1 Au at 1.99 Å
O ×1 at 0.6562 0.3579 0.9423; neighbours 1 Se at 1.68 Å, 1 Au at 2.13 Å
O ×1 at 0.0352 0.7563 0.2472; neighbours 1 Se at 1.71 Å, 1 Au at 1.99 Å
O ×1 at 0.0714 0.1699 0.0780; neighbours 1 Se at 1.73 Å, 1 Au at 1.98 Å
O ×1 at 0.0669 0.4018 0.1211; neighbours 1 Se at 1.74 Å, 1 Au at 1.97 Å
O ×1 at 0.8894 0.8362 0.9405; neighbours 1 Se at 1.73 Å, 1 Au at 1.97 Å
O ×1 at 0.3391 0.6467 0.0574; neighbours 1 Se at 1.73 Å, 1 Au at 1.99 Å
O ×1 at 0.9652 0.2394 0.7234; neighbours 1 Se at 1.70 Å, 1 Li at 2.04 Å, 1 Au at 2.18 Å
O ×1 at 0.9223 0.9843 0.3246; neighbours 1 Se at 1.72 Å, 1 Au at 1.98 Å
O ×1 at 0.9400 0.6132 0.8710; neighbours 1 Se at 1.67 Å, 1 Au at 2.10 Å
O ×1 at 0.3348 0.0503 0.8858; neighbours 1 Se at 1.70 Å, 1 Au at 1.98 Å
O ×1 at 0.0720 0.9854 0.6884; neighbours 1 Se at 1.73 Å, 1 Au at 1.98 Å
Volume 423.2 Å³ per formula unit, formation energy -0.627 eV/atom